Crystal structure (computed, ±3 kJ/mol per atom)

### NaSr3Be3B3O9F4
Space group R3m (No. 160), 69 atoms in the conventional cell
Cell: a = 10.458 Å, c = 8.345 Å
Na ×3 at 0.0000 0.0000 0.2823; neighbours 4 F at 2.20–2.33 Å
Sr ×9 at 0.2617 0.1309 0.6135; neighbours 3 F at 2.43–2.52 Å, 6 O at 2.62–2.98 Å
Be ×9 at 0.4845 0.2422 0.3120; neighbours 3 O at 1.58 Å, 1 F at 1.66 Å
B ×9 at 0.6450 0.8225 0.7552; neighbours 3 O at 1.37 Å
O ×18 at 0.4306 0.0916 0.4046; neighbours 1 B at 1.37 Å, 1 Be at 1.58 Å, 2 Sr at 2.66–2.98 Å
O ×9 at 0.7939 0.8970 0.7915; neighbours 1 B at 1.38 Å, 1 Be at 1.58 Å, 2 Sr at 2.62 Å
F ×9 at 0.8126 0.9063 0.4498; neighbours 1 Na at 2.20 Å, 3 Sr at 2.43–2.52 Å
F ×3 at 0.0000 0.0000 0.0031; neighbours 3 Be at 1.66 Å, 1 Na at 2.33 Å
Volume 263.5 Å³ per formula unit, formation energy -7261 kJ/mol